Relaxed crystal structures (calculated, ±0.7 kcal/mol per atom)

Ni8Zr12Ti4O
Space group R-3m (No. 166), 75 atoms in the conventional cell
Cell: a = 8.400 Å, c = 20.591 Å
Zr ×18 at 0.5380 0.4620 0.8946; neighbours 1 O at 2.26 Å, 4 Ni at 2.88–3.04 Å, 2 Ti at 3.02 Å, 6 Zr at 3.12–3.23 Å
Zr ×18 at 0.1293 0.8707 0.6890; neighbours 4 Ni at 2.84–3.01 Å, 2 Ti at 3.00–3.02 Å, 8 Zr at 3.11–3.26 Å
Ti ×3 at 0.0000 0.0000 0.0000; neighbours 6 Ni at 2.54 Å, 6 Zr at 3.00 Å
Ti ×9 at 0.6667 0.8333 0.8333; neighbours 6 Ni at 2.55 Å, 6 Zr at 3.02 Å
Ni ×6 at 0.0000 0.0000 0.7924; neighbours 3 Ti at 2.57 Å, 3 Ni at 2.73 Å, 6 Zr at 2.84–3.01 Å
Ni ×18 at 0.2116 0.1058 0.9020; neighbours 3 Ti at 2.54 Å, 3 Ni at 2.67–2.73 Å, 6 Zr at 2.86–3.04 Å
O ×3 at 0.6667 0.3333 0.8333; neighbours 6 Zr at 2.26 Å
Volume 419.5 Å³ per formula unit, formation energy -291 kcal/mol

TlNiO3
Space group P2_1/c (No. 14), 20 atoms in the conventional cell
Cell: a = 5.220 Å, b = 5.337 Å, c = 9.177 Å, β = 124.69 °
Tl ×4 at 0.7319 0.9508 0.7484; neighbours 9 O at 2.20–3.13 Å
Ni ×2 at 0.5000 0.0000 0.0000; neighbours 6 O at 2.00–2.06 Å
Ni ×2 at 0.0000 0.5000 0.0000; neighbours 6 O at 1.89–1.91 Å
O ×4 at 0.8688 0.5474 0.7611; neighbours 2 Ni at 1.91–2.06 Å, 3 Tl at 2.20–3.13 Å
O ×4 at 0.6554 0.6980 0.9442; neighbours 2 Ni at 1.89–2.00 Å, 3 Tl at 2.21–2.70 Å
O ×4 at 0.2544 0.7868 0.0621; neighbours 2 Ni at 1.89–2.02 Å, 3 Tl at 2.20–2.75 Å
Volume 52.6 Å³ per formula unit, formation energy -106 kcal/mol

TlNiO3
Space group R3 (No. 146), 30 atoms in the conventional cell
Cell: a = 5.306 Å, c = 13.137 Å
Tl ×3 at 0.0000 0.0000 0.7284; neighbours 9 O at 2.15–3.01 Å
Tl ×3 at 0.3333 0.6667 0.8914; neighbours 9 O at 2.14–3.02 Å
Ni ×3 at 0.0000 0.0000 0.9903; neighbours 6 O at 1.99–2.06 Å
Ni ×3 at 0.6667 0.3333 0.8285; neighbours 6 O at 1.89 Å
O ×9 at 0.4021 0.0031 0.7524; neighbours 2 Ni at 1.89–2.06 Å, 3 Tl at 2.15–3.02 Å
O ×9 at 0.7190 0.0780 0.9157; neighbours 2 Ni at 1.90–1.99 Å, 3 Tl at 2.14–3.01 Å
Volume 53.4 Å³ per formula unit, formation energy -104 kcal/mol

NiTmO3
Space group Pnma (No. 62), 20 atoms in the conventional cell
Cell: a = 5.612 Å, b = 7.226 Å, c = 5.091 Å
Tm ×4 at 0.5855 0.2500 0.5234; neighbours 9 O at 2.21–3.07 Å
Ni ×4 at 0.5000 0.5000 0.0000; neighbours 6 O at 1.90–2.06 Å
O ×4 at 0.9654 0.2500 0.3890; neighbours 2 Ni at 1.90 Å, 3 Tm at 2.21–3.07 Å
O ×8 at 0.8153 0.4473 0.8067; neighbours 2 Ni at 1.91–2.06 Å, 3 Tm at 2.25–2.51 Å
Volume 51.6 Å³ per formula unit, formation energy -293 kcal/mol

---

Relaxed crystal structures (±0.03 eV per atom)

NiV2O6
Space group P1 (No. 1), 9 atoms in the conventional cell
Cell: a = 4.937 Å, b = 5.021 Å, c = 5.061 Å, α = 60.79 °, β = 68.53 °, γ = 78.80 °
V ×1 at 0.4123 0.6303 0.5302
V ×1 at 0.9849 0.9981 0.9774
Ni ×1 at 0.0650 0.3075 0.3086
O ×1 at 0.2870 0.6514 0.8826
O ×1 at 0.2854 0.3007 0.5920
O ×1 at 0.2772 0.9322 0.2635
O ×1 at 0.8151 0.0177 0.7455
O ×1 at 0.8004 0.6488 0.3590
O ×1 at 0.8244 0.2633 0.0905
Volume 101.9 Å³ per formula unit, formation energy -18.67 eV per formula unit

Ni2V4O9
Space group Cc (No. 9), 60 atoms in the conventional cell
Cell: a = 9.567 Å, b = 4.966 Å, c = 12.313 Å, β = 94.21 °
V ×4 at 0.3673 0.4949 0.7885
V ×4 at 0.0312 0.5061 0.6114
V ×4 at 0.2010 0.9936 0.9489
V ×4 at 0.1337 0.0028 0.7160
Ni ×4 at 0.3007 0.5001 0.5528
Ni ×4 at 0.4710 0.0030 0.8803
O ×4 at 0.0500 0.8580 0.3515
O ×4 at 0.1632 0.8103 0.5818
O ×4 at 0.4987 0.1993 0.7425
O ×4 at 0.1164 0.6660 0.9847
O ×4 at 0.2161 0.6418 0.1906
O ×4 at 0.4518 0.3339 0.1524
O ×4 at 0.3282 0.3196 0.9082
O ×4 at 0.3886 0.1357 0.5268
O ×4 at 0.2824 0.1617 0.3135
Volume 145.8 Å³ per formula unit, formation energy -32.70 eV per formula unit

NiVO3
Space group P-1 (No. 2), 10 atoms in the conventional cell
Cell: a = 4.883 Å, b = 4.944 Å, c = 5.350 Å, α = 62.51 °, β = 64.19 °, γ = 61.19 °
V ×2 at 0.6435 0.6606 0.0581
Ni ×2 at 0.8463 0.8527 0.4487
O ×2 at 0.9287 0.5592 0.2371
O ×2 at 0.7362 0.0642 0.7601
O ×2 at 0.5423 0.2699 0.2402
Volume 48.3 Å³ per formula unit, formation energy -10.03 eV per formula unit

NiV3O6
Space group R3 (No. 146), 30 atoms in the conventional cell
Cell: a = 4.951 Å, c = 13.774 Å
V ×3 at 0.6667 0.3333 0.9833
V ×3 at 0.0000 0.0000 0.8486
V ×3 at 0.6667 0.3333 0.6815
Ni ×3 at 0.3333 0.6667 0.8153
O ×9 at 0.0236 0.6710 0.9193
O ×9 at 0.9838 0.2973 0.7489
Volume 97.4 Å³ per formula unit, formation energy -22.79 eV per formula unit